## Crystal structures (computed, ±0.05 eV/atom)

Nb3Ni20B6
Space group Fm-3m (No. 225), 116 atoms in the conventional cell
Cell: a = 10.545 Å
Nb ×8; neighbours 16 Ni at 2.45–2.88 Å
Nb ×4; neighbours 12 Ni at 2.56 Å, 6 B at 2.81 Å
Ni ×32; neighbours 3 B at 2.13 Å, 9 Ni at 2.44–2.62 Å, 1 Nb at 2.45 Å
Ni ×48; neighbours 2 B at 2.07 Å, 9 Ni at 2.33–2.62 Å, 3 Nb at 2.56–2.88 Å
B ×24; neighbours 8 Ni at 2.07–2.13 Å, 1 Nb at 2.81 Å
Volume 293.2 Å³ per formula unit, formation energy −0.351 eV/atom

Nb5Ni41B12
Space group R-3m (No. 166), 174 atoms in the conventional cell
Cell: a = 7.431 Å, c = 36.413 Å
Nb ×6; neighbours 16 Ni at 2.45–2.90 Å
Nb ×6; neighbours 16 Ni at 2.44–2.89 Å
Nb ×3; neighbours 12 Ni at 2.55–2.58 Å, 6 B at 2.79 Å
Ni ×18; neighbours 3 B at 2.11 Å, 9 Ni at 2.43–2.64 Å, 1 Nb at 2.45 Å
Ni ×18; neighbours 3 B at 2.11–2.13 Å, 9 Ni at 2.43–2.63 Å, 1 Nb at 2.44 Å
Ni ×6; neighbours 3 B at 2.11 Å, 9 Ni at 2.43–2.62 Å, 1 Nb at 2.44 Å
Ni ×6; neighbours 3 B at 2.13 Å, 9 Ni at 2.44–2.61 Å, 1 Nb at 2.45 Å
Ni ×18; neighbours 2 B at 2.06 Å, 9 Ni at 2.33–2.62 Å, 3 Nb at 2.55–2.88 Å
Ni ×18; neighbours 2 B at 2.06 Å, 10 Ni at 2.37–2.62 Å, 2 Nb at 2.88 Å
Ni ×18; neighbours 2 B at 2.06 Å, 9 Ni at 2.35–2.60 Å, 3 Nb at 2.58–2.87 Å
Ni ×18; neighbours 2 B at 2.06 Å, 10 Ni at 2.35–2.64 Å, 2 Nb at 2.89 Å
Ni ×3; neighbours 12 Ni at 2.50–2.53 Å
B ×18; neighbours 8 Ni at 2.06–2.11 Å
B ×18; neighbours 8 Ni at 2.06–2.13 Å, 1 Nb at 2.79 Å
Volume 580.5 Å³ per formula unit, formation energy −0.332 eV/atom

Ni11NbB4O20
Space group C2/c (No. 15), 144 atoms in the conventional cell
Cell: a = 10.392 Å, b = 6.108 Å, c = 21.508 Å, β = 101.43 °
Nb ×4; neighbours 6 O at 1.89–2.18 Å
Ni ×8; neighbours 6 O at 2.00–2.10 Å
Ni ×8; neighbours 6 O at 2.03–2.10 Å
Ni ×8; neighbours 6 O at 1.97–2.10 Å
Ni ×8; neighbours 6 O at 2.00–2.13 Å
Ni ×4; neighbours 6 O at 2.05–2.09 Å
Ni ×4; neighbours 6 O at 1.90–2.12 Å
Ni ×4; neighbours 6 O at 2.05–2.11 Å
B ×8; neighbours 3 O at 1.37–1.40 Å
B ×8; neighbours 3 O at 1.36–1.41 Å
O ×8; neighbours 1 B at 1.36 Å, 3 Ni at 2.08–2.12 Å
O ×8; neighbours 1 B at 1.37 Å, 3 Ni at 2.07–2.10 Å
O ×8; neighbours 1 Nb at 1.89 Å, 3 Ni at 1.97–2.07 Å
O ×8; neighbours 1 B at 1.37 Å, 3 Ni at 2.08–2.11 Å
O ×8; neighbours 1 B at 1.40 Å, 3 Ni at 2.05–2.09 Å
O ×8; neighbours 1 B at 1.41 Å, 2 Ni at 2.09–2.10 Å, 1 Nb at 2.18 Å
O ×8; neighbours 5 Ni at 1.90–2.09 Å
O ×8; neighbours 1 B at 1.37 Å, 3 Ni at 2.09–2.10 Å
O ×8; neighbours 1 Nb at 1.94 Å, 3 Ni at 2.00–2.07 Å
O ×8; neighbours 5 Ni at 1.92–2.13 Å
Volume 334.5 Å³ per formula unit, formation energy −1.829 eV/atom

Ni2NbBO6
Space group Pnma (No. 62), 40 atoms in the conventional cell
Cell: a = 10.038 Å, b = 8.592 Å, c = 4.475 Å
Nb ×4; neighbours 6 O at 1.82–2.21 Å
Ni ×8; neighbours 6 O at 2.01–2.11 Å
B ×4; neighbours 4 O at 1.44–1.53 Å
O ×8; neighbours 1 Nb at 1.82 Å, 2 Ni at 2.01 Å
O ×4; neighbours 1 B at 1.44 Å, 2 Ni at 2.11 Å, 1 Nb at 2.21 Å
O ×4; neighbours 1 B at 1.53 Å, 1 Nb at 1.99 Å, 2 Ni at 2.11 Å
O ×8; neighbours 1 B at 1.49 Å, 2 Ni at 2.01–2.05 Å, 1 Nb at 2.14 Å
Volume 96.5 Å³ per formula unit, formation energy −2.225 eV/atom

* * *

## Crystal structures (±1.2 kcal/mol per atom)

### NbOsB
Space group Pbam (No. 55), 36 atoms in the conventional cell
Cell: a = 9.012 Å, b = 15.672 Å, c = 3.101 Å
Nb ×4; neighbours 5 B at 2.34–2.68 Å, 6 Os at 2.75–2.85 Å, 6 Nb at 2.99–3.61 Å
Nb ×4; neighbours 6 B at 2.32–2.38 Å, 4 Os at 2.73–2.75 Å, 7 Nb at 2.95–3.67 Å
Nb ×4; neighbours 4 B at 2.42–2.73 Å, 8 Os at 2.79–2.89 Å, 5 Nb at 3.10–3.67 Å
B ×4; neighbours 2 B at 1.88–1.91 Å, 6 Nb at 2.32–2.37 Å, 1 Os at 2.45 Å
B ×4; neighbours 6 Os at 2.22–2.24 Å, 3 Nb at 2.68–2.73 Å
B ×4; neighbours 1 B at 1.88 Å, 6 Nb at 2.37–2.42 Å, 2 Os at 2.42–2.55 Å
Os ×4; neighbours 3 B at 2.22–2.45 Å, 5 Os at 2.74–3.10 Å, 6 Nb at 2.75–2.85 Å
Os ×4; neighbours 3 B at 2.24–2.42 Å, 6 Nb at 2.75–2.85 Å, 5 Os at 2.78–3.10 Å
Os ×4; neighbours 3 B at 2.22–2.55 Å, 6 Nb at 2.73–2.89 Å, 5 Os at 2.74–3.10 Å
Volume 36.5 Å³ per formula unit, formation energy -38 kcal/mol

---

### Nb2BS
Space group P6_3/mmc (No. 194), 8 atoms in the conventional cell
Cell: a = 3.336 Å, c = 11.583 Å
Nb ×4; neighbours 3 B at 2.26 Å, 3 S at 2.58 Å
B ×2; neighbours 6 Nb at 2.26 Å
S ×2; neighbours 6 Nb at 2.58 Å
Volume 55.8 Å³ per formula unit, formation energy -93 kcal/mol

---

### TiNbB2
Space group Amm2 (No. 38), 8 atoms in the conventional cell
Cell: a = 3.091 Å, b = 3.279 Å, c = 8.617 Å
Ti ×2; neighbours 7 B at 2.37–2.56 Å, 6 Nb at 2.88–2.95 Å, 4 Ti at 3.09–3.28 Å
Nb ×2; neighbours 7 B at 2.38–2.54 Å, 6 Ti at 2.88–2.95 Å, 4 Nb at 3.09–3.28 Å
B ×2; neighbours 2 B at 1.84 Å, 4 Ti at 2.37 Å, 3 Nb at 2.41–2.54 Å
B ×2; neighbours 2 B at 1.84 Å, 4 Nb at 2.38 Å, 3 Ti at 2.39–2.56 Å
Volume 43.7 Å³ per formula unit, formation energy -79 kcal/mol

---

### TiNbB4
Space group P6/mmm (No. 191), 6 atoms in the conventional cell
Cell: a = 3.059 Å, c = 6.521 Å
Ti ×1; neighbours 12 B at 2.37 Å, 6 Ti at 3.06 Å, 2 Nb at 3.26 Å
Nb ×1; neighbours 12 B at 2.44 Å, 6 Nb at 3.06 Å, 2 Ti at 3.26 Å
B ×4; neighbours 3 B at 1.77 Å, 3 Ti at 2.37 Å, 3 Nb at 2.44 Å
Volume 52.8 Å³ per formula unit, formation energy -128 kcal/mol

---

### TiNb8B12
Space group Immm (No. 71), 42 atoms in the conventional cell
Cell: a = 3.120 Å, b = 3.291 Å, c = 42.005 Å
Ti ×2; neighbours 12 B at 2.43–2.45 Å, 4 Nb at 3.00 Å, 4 Ti at 3.12–3.29 Å
Nb ×4; neighbours 7 B at 2.36–2.56 Å, 8 Nb at 2.91–3.29 Å, 2 Ti at 3.00 Å
Nb ×4; neighbours 7 B at 2.37–2.56 Å, 10 Nb at 2.91–3.29 Å
Nb ×4; neighbours 7 B at 2.37–2.57 Å, 10 Nb at 2.91–3.29 Å
Nb ×4; neighbours 12 B at 2.44–2.49 Å, 8 Nb at 3.04–3.29 Å
B ×4; neighbours 3 B at 1.81–1.83 Å, 6 Nb at 2.37–2.44 Å
B ×4; neighbours 3 B at 1.81–1.83 Å, 6 Nb at 2.37–2.44 Å
B ×4; neighbours 3 B at 1.74–1.82 Å, 2 Nb at 2.36 Å, 4 Ti at 2.43 Å
B ×4; neighbours 2 B at 1.83 Å, 7 Nb at 2.38–2.56 Å
B ×4; neighbours 2 B at 1.83 Å, 7 Nb at 2.39–2.56 Å
B ×4; neighbours 2 B at 1.82 Å, 5 Nb at 2.39–2.57 Å, 2 Ti at 2.45 Å
Volume 215.7 Å³ per formula unit, formation energy -419 kcal/mol

---

### NbVB4
Space group P6/mmm (No. 191), 6 atoms in the conventional cell
Cell: a = 3.046 Å, c = 6.353 Å
Nb ×1; neighbours 12 B at 2.43 Å, 6 Nb at 3.05 Å, 2 V at 3.18 Å
V ×1; neighbours 12 B at 2.31 Å, 6 V at 3.05 Å, 2 Nb at 3.18 Å
B ×4; neighbours 3 B at 1.76 Å, 3 V at 2.31 Å, 3 Nb at 2.43 Å
Volume 51.0 Å³ per formula unit, formation energy -102 kcal/mol